## Crystal structures of CoV5O12 (computed, machine-learned potential, ±12 kJ/mol)

A) C2, 237.1 Å³ per formula unit, energy above the lowest 1.0 kJ/mol; a = 9.909 Å, b = 8.909 Å, c = 5.748 Å, β = 110.9 °
   V: 4 to 6 O at 1.65–2.06 Å
   Co: 6 O at 2.01–2.17 Å
   O: 1 to 2 V at 1.65–2.06 Å, 0 to 1 Co at 2.01–2.17 Å
B) P1, 237.3 Å³ per formula unit, energy above the lowest 0.0 kJ/mol; a = 5.719 Å, b = 6.645 Å, c = 6.711 Å, α = 83.9 °, β = 75.2 °, γ = 74.4 °
   V: 4 to 6 O at 1.64–2.09 Å
   Co: 6 O at 1.99–2.24 Å
   O: 1 to 2 V at 1.64–2.09 Å, 0 to 1 Co at 1.99–2.24 Å


## Crystal structures of CoVO4 (±0.9 kcal/mol)

a) Cmcm, 63.1 Å³ per formula unit, energy above the lowest 0.0 kcal/mol; a = 5.446 Å, b = 8.095 Å, c = 5.726 Å
   V (0.500, 0.855, 0.250): 4 O at 1.65–1.81 Å
   Co (0.000, 0.000, 0.000): 6 O at 1.88–1.90 Å
   O (0.500, 0.731, 0.021): 1 V at 1.65 Å, 1 Co at 1.88 Å
   O (0.230, 0.985, 0.250): 1 V at 1.81 Å, 2 Co at 1.90 Å
b) Pnma, 62.2 Å³ per formula unit, energy above the lowest 14.1 kcal/mol; a = 10.154 Å, b = 5.448 Å, c = 4.499 Å
   V (0.582, 0.250, 0.386): 4 O at 1.66–1.79 Å, 1 Co at 2.61 Å
   Co (0.758, 0.250, 0.966): 6 O at 1.86–1.96 Å, 1 V at 2.61 Å
   O (0.673, 0.005, 0.223): 1 V at 1.79 Å, 2 Co at 1.90–1.96 Å
   O (0.918, 0.250, 0.175): 1 V at 1.68 Å, 1 Co at 1.87 Å
   O (0.602, 0.250, 0.753): 1 V at 1.66 Å, 1 Co at 1.86 Å
c) Imma, 61.4 Å³ per formula unit, energy above the lowest 8.2 kcal/mol; a = 5.608 Å, b = 5.710 Å, c = 7.674 Å
   V (0.000, 0.750, 0.877): 4 O at 1.66–1.82 Å
   Co (0.500, 0.000, 0.000): 6 O at 1.89–1.90 Å
   O (0.000, 0.520, 0.746): 1 V at 1.66 Å, 1 Co at 1.89 Å
   O (0.225, 0.750, 0.498): 1 V at 1.82 Å, 2 Co at 1.90 Å


## Crystal structures of CoYW2O8 (±7 meV/atom)

A) P-1, 147.6 Å³ per formula unit, energy above the lowest 51 meV/atom
   Y: 6 O at 2.22–2.31 Å
   Co: 4 O at 1.92–2.30 Å
   W: 6 O at 1.78–2.18 Å
   O: 1 to 2 W at 1.78–2.18 Å, 0 to 1 Y at 2.22–2.31 Å, 0 to 1 Co at 1.92–2.30 Å

B) P2, 139.6 Å³ per formula unit, energy above the lowest 0 meV/atom
   Y: 8 O at 2.16–2.78 Å
   Co: 6 O at 2.00–2.38 Å
   W: 6 O at 1.80–2.15 Å
   O: 1 to 2 W at 1.80–2.15 Å, 0 to 1 Co at 2.00–2.38 Å, 1 Y at 2.16–2.78 Å